# Relaxed crystal structures (computed, from a machine-learned potential, ±0.05 eV/atom)

### Ba2Ag5Al5
Space group Amm2 (No. 38), 24 atoms in the conventional cell
Cell: a = 5.473 Å, b = 10.966 Å, c = 8.686 Å
Ba ×2 at 0.5000 0.0000 0.8375; neighbours 9 Ag at 3.45–3.98 Å, 10 Al at 3.52–3.99 Å, 2 Ba at 4.03 Å
Ba ×2 at 0.0000 0.0000 0.1787; neighbours 9 Al at 3.50–3.85 Å, 10 Ag at 3.50–4.10 Å, 2 Ba at 4.03 Å
Al ×8 at 0.2499 0.2062 0.4938; neighbours 5 Ag at 2.62–2.78 Å, 3 Al at 2.74–2.75 Å, 4 Ba at 3.75–3.99 Å
Al ×2 at 0.0000 0.0000 0.5818; neighbours 4 Ag at 2.65–3.00 Å, 4 Al at 2.75 Å, 3 Ba at 3.50–3.52 Å
Ag ×4 at 0.5000 0.8018 0.2212; neighbours 4 Al at 2.62–2.74 Å, 3 Ag at 2.89–3.04 Å, 4 Ba at 3.46–3.98 Å
Ag ×4 at 0.0000 0.8110 0.7718; neighbours 5 Al at 2.63–2.78 Å, 2 Ag at 3.04 Å, 4 Ba at 3.48–4.10 Å
Ag ×2 at 0.5000 0.0000 0.4406; neighbours 6 Al at 2.68–3.00 Å, 2 Ag at 2.89 Å, 3 Ba at 3.45–3.56 Å
Volume 260.7 Å³ per formula unit, formation energy -0.273 eV/atom

### Li8PbO6
Space group R-3 (No. 148), 45 atoms in the conventional cell
Cell: a = 5.494 Å, c = 15.505 Å
Li ×6 at 0.3333 0.6667 0.3193; neighbours 6 O at 2.12–2.45 Å
Li ×18 at 0.2952 0.3140 0.2121; neighbours 4 O at 1.87–2.00 Å
Pb ×3 at 0.0000 0.0000 0.0000; neighbours 6 O at 2.17 Å
O ×18 at 0.6768 0.9868 0.0834; neighbours 6 Li at 1.87–2.45 Å, 1 Pb at 2.17 Å
Volume 135.1 Å³ per formula unit, formation energy -1.911 eV/atom
Same arrangement of atoms: Li8BiS6, Li8TbO6, Li8TiS6


# Relaxed crystal structure (±3 kJ/mol per atom)

### BeCeO3
Space group Pm-3m (No. 221), 5 atoms in the conventional cell
Cell: a = 3.541 Å
Ce ×1 at 0.0000 0.0000 0.0000; neighbours 12 O at 2.50 Å
Be ×1 at 0.5000 0.5000 0.5000; neighbours 6 O at 1.77 Å
O ×3 at 0.5000 0.5000 0.0000; neighbours 2 Be at 1.77 Å, 4 Ce at 2.50 Å
Volume 44.4 Å³ per formula unit, formation energy -1508 kJ/mol